## Relaxed crystal structures (computed, ±5 kJ/mol per atom)

In4SnSe4
Space group Pa-3 (No. 205), 72 atoms in the conventional cell
Cell: a = 12.674 Å
In ×24 at 0.2258 0.5327 0.0683; neighbours 3 Se at 2.59–2.66 Å, 1 Sn at 2.79 Å
In ×8 at 0.7746 0.2254 0.7254; neighbours 3 Se at 2.66 Å, 1 Sn at 2.78 Å
Sn ×8 at 0.5987 0.9013 0.0987; neighbours 4 In at 2.78 Å
Se ×24 at 0.7648 0.1732 0.9284; neighbours 3 In at 2.62–2.66 Å
Se ×8 at 0.5744 0.4256 0.9256; neighbours 3 In at 2.59 Å
Volume 254.5 Å³ per formula unit, formation energy -501 kJ/mol
Same arrangement of atoms: In4SnS4, Ga4GeS4, In4GeS4

GdGaGe2O7
Space group P2_1/c (No. 14), 44 atoms in the conventional cell
Cell: a = 7.134 Å, b = 6.545 Å, c = 12.716 Å, β = 117.57 °
Gd ×4 at 0.2380 0.6457 0.9741; neighbours 9 O at 2.30–2.65 Å
Ga ×4 at 0.2111 0.6007 0.2311; neighbours 5 O at 1.85–1.99 Å
Ge ×4 at 0.7834 0.8425 0.0414; neighbours 4 O at 1.70–1.77 Å
Ge ×4 at 0.2990 0.0884 0.2224; neighbours 4 O at 1.73–1.79 Å
O ×4 at 0.5880 0.8276 0.5192; neighbours 1 Ge at 1.70 Å, 2 Gd at 2.30–2.41 Å
O ×4 at 0.7839 0.1104 0.7190; neighbours 1 Ge at 1.73 Å, 1 Ga at 1.99 Å, 1 Gd at 2.40 Å
O ×4 at 0.1499 0.3118 0.1858; neighbours 1 Ge at 1.74 Å, 1 Ga at 1.97 Å, 1 Gd at 2.58 Å
O ×4 at 0.2549 0.9997 0.0795; neighbours 2 Ge at 1.76–1.79 Å, 1 Gd at 2.65 Å
O ×4 at 0.9898 0.8376 0.5764; neighbours 1 Ge at 1.77 Å, 1 Ga at 1.91 Å, 2 Gd at 2.48–2.64 Å
O ×4 at 0.4293 0.6236 0.1906; neighbours 1 Ge at 1.75 Å, 1 Ga at 1.86 Å, 1 Gd at 2.45 Å
O ×4 at 0.2092 0.5519 0.3736; neighbours 1 Ge at 1.73 Å, 1 Ga at 1.85 Å, 1 Gd at 2.31 Å
Volume 131.6 Å³ per formula unit, formation energy -2684 kJ/mol

ZnH8N4Cl2
Space group C2/m (No. 12), 30 atoms in the conventional cell
Cell: a = 8.857 Å, b = 7.908 Å, c = 4.125 Å, β = 106.38 °
Zn ×2 at 0.0000 0.0000 0.0000; neighbours 4 N at 2.16 Å, 2 Cl at 2.54 Å
H ×8 at 0.3394 0.3348 0.4564; neighbours 1 N at 1.02 Å
H ×8 at 0.4484 0.1921 0.7089; neighbours 1 N at 1.02 Å
N ×8 at 0.4493 0.3099 0.6091; neighbours 2 H at 1.02 Å, 1 N at 1.44 Å, 1 Zn at 2.16 Å
Cl ×4 at 0.7101 0.0000 0.9709; neighbours 1 Zn at 2.54 Å
Volume 138.6 Å³ per formula unit, formation energy -618 kJ/mol

HfTc2Sn
Space group Fm-3m (No. 225), 16 atoms in the conventional cell
Cell: a = 6.452 Å
Hf ×4 at 0.0000 0.0000 0.0000; neighbours 8 Tc at 2.79 Å, 6 Sn at 3.23 Å
Tc ×8 at 0.2500 0.2500 0.7500; neighbours 4 Sn at 2.79 Å, 4 Hf at 2.79 Å, 6 Tc at 3.23 Å
Sn ×4 at 0.0000 0.5000 0.0000; neighbours 8 Tc at 2.79 Å, 6 Hf at 3.23 Å
Volume 67.2 Å³ per formula unit, formation energy -128 kJ/mol
Same arrangement of atoms: ScAu2Zn, Ti2MnNi, Zr2ReCo, Ti2CoRh

N3SeS4Cl5
Space group P2_12_12_1 (No. 19), 52 atoms in the conventional cell
Cell: a = 7.164 Å, b = 9.742 Å, c = 16.325 Å
Se ×4 at 0.9068 0.4370 0.0138; neighbours 5 Cl at 2.20–2.61 Å
S ×4 at 0.7582 0.1644 0.2608; neighbours 1 N at 1.56 Å, 1 S at 2.08 Å
S ×4 at 0.9129 0.1025 0.8119; neighbours 2 N at 1.55–1.57 Å
S ×4 at 0.3008 0.7007 0.8303; neighbours 2 N at 1.55–1.57 Å
S ×4 at 0.5839 0.9056 0.6621; neighbours 1 N at 1.56 Å, 1 S at 2.08 Å
N ×4 at 0.1645 0.7031 0.7549; neighbours 2 S at 1.57 Å
N ×4 at 0.1448 0.4499 0.6938; neighbours 2 S at 1.55–1.56 Å
N ×4 at 0.3945 0.5627 0.8528; neighbours 2 S at 1.55 Å
Cl ×4 at 0.0848 0.9093 0.3332; neighbours 1 Se at 2.51 Å
Cl ×4 at 0.5800 0.8739 0.9724; neighbours 1 Se at 2.23 Å
Cl ×4 at 0.0931 0.9650 0.6261; neighbours 1 Se at 2.30 Å
Cl ×4 at 0.6399 0.5476 0.0259; neighbours 1 Se at 2.20 Å
Cl ×4 at 0.2780 0.7086 0.5073; neighbours 1 Se at 2.61 Å
Volume 284.8 Å³ per formula unit, formation energy 142 kJ/mol

RhF3
Space group P321 (No. 150), 12 atoms in the conventional cell
Cell: a = 5.186 Å, c = 6.971 Å
Rh ×2 at 0.6667 0.3333 0.3396; neighbours 6 F at 1.95 Å
Rh ×1 at 0.0000 0.0000 0.0000; neighbours 6 F at 1.98 Å
F ×6 at 0.6698 0.9238 0.8236; neighbours 2 Rh at 1.95–1.98 Å
F ×3 at 0.6146 0.6146 0.5000; neighbours 2 Rh at 1.96 Å
Volume 54.1 Å³ per formula unit, formation energy -572 kJ/mol

Ho3Pd2Ga9
Space group Immm (No. 71), 28 atoms in the conventional cell
Cell: a = 4.214 Å, b = 9.431 Å, c = 12.341 Å
Ho ×2 at 0.5000 0.5000 0.5000; neighbours 12 Ga at 3.11–3.15 Å, 4 Pd at 3.62 Å, 4 Ho at 3.73–4.21 Å
Ho ×4 at 0.5000 0.5000 0.1981; neighbours 2 Pd at 3.02 Å, 14 Ga at 3.04–3.51 Å, 3 Ho at 3.73–4.21 Å
Ga ×8 at 0.5000 0.7816 0.3625; neighbours 4 Ga at 2.55–2.68 Å, 2 Pd at 2.72 Å, 4 Ho at 3.04–3.34 Å
Ga ×8 at 0.0000 0.3682 0.6556; neighbours 4 Ga at 2.49–2.68 Å, 1 Pd at 2.57 Å, 5 Ho at 3.04–3.51 Å
Ga ×2 at 0.5000 0.0000 0.5000; neighbours 4 Ga at 2.67 Å, 4 Pd at 2.75 Å, 4 Ho at 3.23 Å
Pd ×4 at 0.0000 0.1879 0.5000; neighbours 8 Ga at 2.57–2.75 Å, 4 Ho at 3.02–3.62 Å
Volume 245.2 Å³ per formula unit, formation energy -1026 kJ/mol

Sm3Ge5
Space group P-62c (No. 190), 16 atoms in the conventional cell
Cell: a = 6.908 Å, c = 8.469 Å
Sm ×6 at 0.3292 0.0000 0.0000; neighbours 10 Ge at 2.99–3.45 Å, 8 Sm at 3.94–4.23 Å
Ge ×6 at 0.3973 0.3335 0.2500; neighbours 2 Ge at 2.55 Å, 6 Sm at 2.99–3.45 Å
Ge ×2 at 0.0000 0.0000 0.2500; neighbours 3 Ge at 2.55 Å, 6 Sm at 3.11 Å
Ge ×2 at 0.6667 0.3333 0.7500; neighbours 3 Ge at 2.55 Å, 6 Sm at 3.14 Å
Volume 175.0 Å³ per formula unit, formation energy -637 kJ/mol
Same arrangement of atoms: Tb3Ge5

---

## Relaxed crystal structures (±0.03 eV/atom)

Li2Fe2S3
Space group C2/c (No. 15), 56 atoms in the conventional cell
Cell: a = 14.069 Å, b = 11.912 Å, c = 6.549 Å, β = 117.64 °
Li ×8 at 0.5872 0.4180 0.5351; neighbours 4 S at 2.39–2.52 Å
Li ×4 at 0.0000 0.2795 0.7500; neighbours 6 S at 2.58–2.76 Å
Li ×4 at 0.0000 0.5793 0.7500; neighbours 6 S at 2.67–2.69 Å
Fe ×8 at 0.7962 0.5762 0.8881; neighbours 4 S at 2.30–2.36 Å
Fe ×8 at 0.8155 0.2569 0.8971; neighbours 4 S at 2.31–2.35 Å
S ×8 at 0.8734 0.4222 0.7948; neighbours 3 Fe at 2.35–2.36 Å, 3 Li at 2.58–2.69 Å
S ×8 at 0.8718 0.7323 0.7932; neighbours 3 Fe at 2.34–2.36 Å, 3 Li at 2.43–2.69 Å
S ×8 at 0.6131 0.6024 0.6972; neighbours 2 Fe at 2.30 Å, 4 Li at 2.39–2.76 Å
Volume 121.5 Å³ per formula unit, formation energy -0.904 eV/atom

Zn3Ni2Si3O12
Space group C2/c (No. 15), 160 atoms in the conventional cell
Cell: a = 11.579 Å, b = 16.099 Å, c = 9.995 Å, β = 125.18 °
Zn ×8 at 0.5709 0.8099 0.6309; neighbours 5 O at 2.12–2.25 Å
Zn ×8 at 0.6894 0.4390 0.8768; neighbours 4 O at 2.08–2.22 Å
Zn ×4 at 0.5000 0.6263 0.7500; neighbours 6 O at 2.19–2.31 Å
Zn ×4 at 0.5000 0.8768 0.2500; neighbours 6 O at 2.18–2.30 Å
Si ×8 at 0.6901 0.0622 0.3715; neighbours 4 O at 1.62–1.64 Å
Si ×8 at 0.7439 0.1256 0.7397; neighbours 4 O at 1.63 Å
Si ×8 at 0.4492 0.6833 0.3866; neighbours 4 O at 1.63–1.66 Å
Ni ×4 at 0.5000 0.5000 0.5000; neighbours 6 O at 1.85–2.06 Å
Ni ×4 at 0.7500 0.7500 0.5000; neighbours 6 O at 1.86–2.07 Å
Ni ×4 at 0.5000 0.0000 0.0000; neighbours 6 O at 1.86–2.04 Å
Ni ×4 at 0.7500 0.7500 0.0000; neighbours 6 O at 1.84–2.05 Å
O ×8 at 0.0151 0.9092 0.8956; neighbours 1 Si at 1.65 Å, 1 Ni at 1.86 Å, 1 Zn at 2.19 Å
O ×8 at 0.7249 0.8480 0.3845; neighbours 1 Si at 1.64 Å, 1 Ni at 1.88 Å, 1 Zn at 2.18 Å
O ×8 at 0.5601 0.7591 0.4204; neighbours 1 Si at 1.66 Å, 1 Ni at 1.86 Å, 1 Zn at 2.19 Å
O ×8 at 0.8045 0.8203 0.7018; neighbours 1 Si at 1.63 Å, 1 Ni at 2.07 Å, 1 Zn at 2.08 Å
O ×8 at 0.8592 0.0492 0.5073; neighbours 1 Si at 1.63 Å, 1 Ni at 1.85 Å
O ×8 at 0.3098 0.7030 0.6977; neighbours 1 Si at 1.64 Å, 1 Ni at 1.84 Å, 2 Zn at 2.25–2.31 Å
O ×8 at 0.5684 0.7066 0.9668; neighbours 1 Si at 1.64 Å, 1 Ni at 2.05 Å, 2 Zn at 2.12–2.24 Å
O ×8 at 0.8766 0.4881 0.0839; neighbours 1 Si at 1.62 Å, 1 Ni at 2.04 Å, 2 Zn at 2.11–2.30 Å
O ×8 at 0.6407 0.8434 0.8794; neighbours 1 Si at 1.64 Å, 1 Ni at 1.89 Å, 1 Zn at 2.19 Å
O ×8 at 0.6454 0.5517 0.7258; neighbours 1 Si at 1.63 Å, 1 Ni at 2.06 Å, 2 Zn at 2.19–2.22 Å
O ×8 at 0.6374 0.9383 0.6802; neighbours 1 Si at 1.64 Å, 1 Ni at 1.86 Å, 1 Zn at 2.16 Å
O ×8 at 0.4215 0.8980 0.4008; neighbours 1 Si at 1.64 Å, 1 Ni at 1.86 Å, 1 Zn at 2.19 Å
Volume 190.4 Å³ per formula unit, formation energy -2.117 eV/atom

BeY2AlBO7
Space group P2_1 (No. 4), 24 atoms in the conventional cell
Cell: a = 4.689 Å, b = 7.282 Å, c = 7.297 Å, β = 90.01 °
Y ×2 at 0.9875 0.6611 0.0767; neighbours 8 O at 2.27–2.65 Å
Y ×2 at 0.9996 0.3351 0.4049; neighbours 8 O at 2.27–2.55 Å
Be ×2 at 0.5524 0.8650 0.8865; neighbours 4 O at 1.57–1.67 Å
Al ×2 at 0.4983 0.4976 0.7444; neighbours 4 O at 1.73–1.76 Å
B ×2 at 0.5680 0.1370 0.6146; neighbours 4 O at 1.44–1.53 Å
O ×2 at 0.2853 0.5770 0.5626; neighbours 1 B at 1.53 Å, 1 Al at 1.76 Å, 2 Y at 2.32–2.49 Å
O ×2 at 0.2824 0.4204 0.9204; neighbours 1 Be at 1.66 Å, 1 Al at 1.73 Å, 2 Y at 2.27–2.51 Å
O ×2 at 0.7188 0.6739 0.8179; neighbours 1 Be at 1.67 Å, 1 Al at 1.73 Å, 2 Y at 2.27–2.40 Å
O ×2 at 0.7088 0.3176 0.6595; neighbours 1 B at 1.51 Å, 1 Al at 1.75 Å, 2 Y at 2.31–2.65 Å
O ×2 at 0.2172 0.8606 0.8859; neighbours 1 Be at 1.57 Å, 3 Y at 2.28–2.40 Å
O ×2 at 0.2609 0.1420 0.6047; neighbours 1 B at 1.44 Å, 3 Y at 2.37–2.60 Å
O ×2 at 0.3182 0.5126 0.2506; neighbours 1 B at 1.44 Å, 1 Be at 1.59 Å, 2 Y at 2.27 Å
Volume 124.6 Å³ per formula unit, formation energy -3.570 eV/atom